# Relaxed crystal structures (computed, ±0.7 kcal/mol per atom)

NbP4Se3Cl5
Space group Pbca (No. 61), 104 atoms in the conventional cell
Cell: a = 11.763 Å, b = 18.445 Å, c = 12.629 Å
Nb ×8 at 0.8361 0.2390 0.4286; neighbours 5 Cl at 2.27–2.33 Å, 1 P at 2.76 Å
P ×8 at 0.9083 0.1089 0.3448; neighbours 2 P at 2.20 Å, 1 Se at 2.23 Å, 1 Nb at 2.76 Å
P ×8 at 0.0848 0.0701 0.3319; neighbours 2 P at 2.20–2.25 Å, 1 Se at 2.24 Å
P ×8 at 0.9859 0.0996 0.1859; neighbours 2 P at 2.21–2.25 Å, 1 Se at 2.25 Å
P ×8 at 0.8915 0.9330 0.2789; neighbours 3 Se at 2.25 Å
Se ×8 at 0.7917 0.0156 0.3718; neighbours 2 P at 2.23–2.25 Å
Se ×8 at 0.0650 0.9502 0.3515; neighbours 2 P at 2.24–2.26 Å
Se ×8 at 0.9146 0.9944 0.1259; neighbours 2 P at 2.25 Å
Cl ×8 at 0.7720 0.3466 0.4930; neighbours 1 Nb at 2.27 Å
Cl ×8 at 0.9750 0.2160 0.5537; neighbours 1 Nb at 2.31 Å
Cl ×8 at 0.7120 0.1630 0.5198; neighbours 1 Nb at 2.33 Å
Cl ×8 at 0.7217 0.2306 0.2797; neighbours 1 Nb at 2.32 Å
Cl ×8 at 0.9787 0.2840 0.3210; neighbours 1 Nb at 2.31 Å
Volume 342.5 Å³ per formula unit, formation energy -202 kcal/mol

RbNb4Cl11
Space group Pmma (No. 51), 32 atoms in the conventional cell
Cell: a = 16.112 Å, b = 6.875 Å, c = 6.505 Å
Rb ×2 at 0.7500 0.5000 0.4883; neighbours 12 Cl at 3.44–3.92 Å
Nb ×4 at 0.5000 0.7844 0.0000; neighbours 6 Cl at 2.48–2.56 Å, 2 Nb at 2.84 Å
Nb ×4 at 0.6420 0.0000 0.8769; neighbours 6 Cl at 2.41–2.59 Å, 2 Nb at 2.84 Å
Cl ×4 at 0.7500 0.7648 0.0213; neighbours 2 Nb at 2.55 Å, 2 Rb at 3.54–3.92 Å
Cl ×2 at 0.7500 0.0000 0.5812; neighbours 2 Nb at 2.59 Å, 2 Rb at 3.49 Å
Cl ×4 at 0.4160 0.5000 0.8538; neighbours 2 Nb at 2.56 Å, 1 Rb at 3.48 Å
Cl ×4 at 0.0844 0.0000 0.7781; neighbours 3 Nb at 2.43–2.48 Å
Cl ×8 at 0.0799 0.7438 0.3236; neighbours 2 Nb at 2.41–2.48 Å, 1 Rb at 3.44 Å
Volume 360.2 Å³ per formula unit, formation energy -598 kcal/mol